Crystal structures (calculated, from a machine-learned potential, ±0.07 eV/atom)

Cu2GeTe3
Space group Cc (No. 9), 24 atoms in the conventional cell
Cell: a = 7.252 Å, b = 12.637 Å, c = 7.271 Å, β = 108.95 °
Cu ×4 at 0.4306 0.4151 0.0103; neighbours 4 Te at 2.55–2.60 Å
Cu ×4 at 0.9140 0.2536 0.0023; neighbours 4 Te at 2.54–2.57 Å
Ge ×4 at 0.4061 0.0864 0.9874; neighbours 4 Te at 2.57–2.68 Å
Te ×4 at 0.0319 0.0851 0.8808; neighbours 3 Cu at 2.55 Å, 1 Ge at 2.57 Å
Te ×4 at 0.5436 0.2514 0.8713; neighbours 3 Cu at 2.54 Å, 1 Ge at 2.57 Å
Te ×4 at 0.0515 0.4148 0.8760; neighbours 2 Cu at 2.57–2.60 Å, 2 Ge at 2.65–2.68 Å
Volume 157.5 Å³ per formula unit, formation energy -0.153 eV/atom

UNiSi
Space group Pnma (No. 62), 12 atoms in the conventional cell
Cell: a = 7.199 Å, b = 3.802 Å, c = 6.801 Å
U ×4 at 0.9972 0.2500 0.1357; neighbours 6 U at 2.65–3.92 Å, 7 Si at 2.85–3.74 Å, 7 Ni at 2.93–3.99 Å
Si ×4 at 0.8075 0.2500 0.6239; neighbours 4 Ni at 2.34–2.45 Å, 7 U at 2.85–3.74 Å
Ni ×4 at 0.1320 0.2500 0.5665; neighbours 4 Si at 2.34–2.45 Å, 2 Ni at 2.84 Å, 7 U at 2.93–3.99 Å
Volume 46.5 Å³ per formula unit, formation energy -0.583 eV/atom

MgAlCr3FeO8
Space group R3m (No. 160), 42 atoms in the conventional cell
Cell: a = 5.867 Å, c = 14.262 Å
Mg ×3 at 0.3333 0.6667 0.7912; neighbours 4 O at 1.95–1.97 Å
Al ×3 at 0.3333 0.6667 0.1657; neighbours 6 O at 1.92 Å
Cr ×9 at 0.0004 0.5002 0.0000; neighbours 6 O at 1.98–1.99 Å
Fe ×3 at 0.3333 0.6667 0.5434; neighbours 4 O at 1.98 Å
O ×9 at 0.0401 0.5201 0.2507; neighbours 1 Al at 1.92 Å, 1 Fe at 1.98 Å, 2 Cr at 1.99 Å
O ×3 at 0.3333 0.6667 0.4045; neighbours 3 Cr at 1.98 Å, 1 Fe at 1.98 Å
O ×9 at 0.6302 0.8151 0.0828; neighbours 1 Al at 1.92 Å, 1 Mg at 1.97 Å, 2 Cr at 1.99 Å
O ×3 at 0.3333 0.6667 0.9279; neighbours 1 Mg at 1.95 Å, 3 Cr at 1.98 Å
Volume 141.7 Å³ per formula unit, formation energy -2.575 eV/atom